Crystal structure (calculated, machine-learned potential, ±0.03 eV per atom)

### LiZr2As3O12
Space group P2_1/c (No. 14), 72 atoms in the conventional cell
Cell: a = 9.104 Å, b = 9.171 Å, c = 15.496 Å, β = 125.03 °
Li ×4 at 0.9765 0.7222 0.1813
Zr ×4 at 0.1411 0.9593 0.8877
Zr ×4 at 0.3726 0.5234 0.1221
As ×4 at 0.9674 0.6044 0.8560
As ×4 at 0.2443 0.8737 0.1466
As ×4 at 0.5431 0.7517 0.0126
O ×4 at 0.1628 0.9120 0.0208
O ×4 at 0.9993 0.7648 0.8159
O ×4 at 0.3837 0.8761 0.9412
O ×4 at 0.9173 0.0949 0.8347
O ×4 at 0.0706 0.9759 0.7321
O ×4 at 0.2526 0.1697 0.9200
O ×4 at 0.1566 0.5556 0.9680
O ×4 at 0.2876 0.6963 0.1695
O ×4 at 0.5173 0.6766 0.1006
O ×4 at 0.2050 0.3832 0.1350
O ×4 at 0.5799 0.4800 0.2759
O ×4 at 0.4663 0.3669 0.0713
Volume 264.9 Å³ per formula unit, formation energy -42.72 eV per formula unit